Crystal structures (computed, machine-learned potential, ±0.03 eV per atom)

### Na5Y3Si3GeS3O24
Space group P1 (No. 1), 117 atoms in the conventional cell
Cell: a = 8.786 Å, b = 8.932 Å, c = 22.764 Å, α = 87.45 °, β = 87.07 °, γ = 61.00 °
Na: neighbours 4 to 9 O at 2.19–3.05 Å
Y: neighbours 6 to 8 O at 2.12–2.70 Å
Si: neighbours 4 O at 1.59–1.73 Å
Ge: neighbours 4 to 5 O at 1.71–1.99 Å
S: neighbours 4 O at 1.44–1.52 Å
O: neighbours 0 to 1 S at 1.44–1.52 Å, 0 to 2 Y at 2.12–2.70 Å, 0 to 3 Na at 2.19–3.05 Å, 0 to 1 Si at 1.59–1.73 Å, 0 to 1 Ge at 1.71–1.99 Å
Volume 520.0 Å³ per formula unit, formation energy −101.82 eV per formula unit

---

### Na10Y4Si7Ge4S5O48
Space group P1 (No. 1), 234 atoms in the conventional cell
Cell: a = 9.104 Å, b = 15.141 Å, c = 22.497 Å, α = 80.87 °, β = 89.08 °, γ = 88.54 °
Na: neighbours 5 to 8 O at 2.13–3.01 Å
Y: neighbours 6 to 7 O at 2.11–3.00 Å
Si: neighbours 4 O at 1.57–1.72 Å
Ge: neighbours 4 to 6 O at 1.71–2.05 Å
S: neighbours 4 O at 1.41–1.57 Å
O: neighbours 0 to 1 S at 1.41–1.57 Å, 0 to 3 Na at 2.13–3.01 Å, 0 to 2 Y at 2.11–3.00 Å, 0 to 1 Si at 1.57–1.72 Å, 0 to 1 Ge at 1.71–2.05 Å
Volume 1020.2 Å³ per formula unit, formation energy −195.03 eV per formula unit

---

### Na14Zn4Si7Ge4S5O48
Space group P1 (No. 1), 246 atoms in the conventional cell
Cell: a = 8.802 Å, b = 15.192 Å, c = 21.484 Å, α = 92.65 °, β = 90.93 °, γ = 90.14 °
Na: neighbours 6 to 9 O at 2.19–3.03 Å
Zn: neighbours 3 to 5 O at 1.87–2.32 Å
Si: neighbours 4 O at 1.58–1.71 Å
Ge: neighbours 4 to 6 O at 1.72–2.12 Å
S: neighbours 4 O at 1.44–1.55 Å
O: neighbours 0 to 1 Si at 1.58–1.71 Å, 0 to 1 Zn at 1.87–2.32 Å, 0 to 4 Na at 2.19–3.03 Å, 0 to 1 S at 1.44–1.55 Å, 0 to 1 Ge at 1.72–2.12 Å
Volume 956.4 Å³ per formula unit, formation energy −182.89 eV per formula unit

---

### Na6Zn4Si3Ge4S9O48
Space group P1 (No. 1), 222 atoms in the conventional cell
Cell: a = 8.403 Å, b = 14.575 Å, c = 21.736 Å, α = 88.98 °, β = 89.36 °, γ = 89.88 °
Na: neighbours 5 to 9 O at 2.19–3.04 Å
Zn: neighbours 4 to 6 O at 1.84–2.33 Å
Si: neighbours 4 O at 1.57–1.69 Å
Ge: neighbours 4 to 6 O at 1.71–2.17 Å
S: neighbours 4 O at 1.42–1.53 Å
O: neighbours 0 to 1 S at 1.42–1.53 Å, 0 to 1 Zn at 1.84–2.33 Å, 0 to 2 Na at 2.19–3.04 Å, 0 to 1 Ge at 1.71–2.17 Å, 0 to 1 Si at 1.57–1.69 Å
Volume 887.2 Å³ per formula unit, formation energy −141.63 eV per formula unit

---

### Na10Zn4Si5Ge4S7O48
Space group P1 (No. 1), 234 atoms in the conventional cell
Cell: a = 8.722 Å, b = 14.943 Å, c = 21.863 Å, α = 93.34 °, β = 91.19 °, γ = 91.68 °
Na: neighbours 5 to 8 O at 2.17–3.05 Å
Zn: neighbours 4 to 6 O at 1.84–2.34 Å
Si: neighbours 4 O at 1.58–1.73 Å
Ge: neighbours 4 to 6 O at 1.72–2.21 Å
S: neighbours 4 O at 1.42–1.56 Å
O: neighbours 0 to 1 Si at 1.58–1.73 Å, 0 to 1 Zn at 1.84–2.34 Å, 0 to 4 Na at 2.17–3.05 Å, 0 to 1 S at 1.42–1.56 Å, 0 to 1 Ge at 1.72–2.21 Å
Volume 947.5 Å³ per formula unit, formation energy −160.47 eV per formula unit

---

### Na6ZnSi4Ge3S2O24
Space group P1 (No. 1), 120 atoms in the conventional cell
Cell: a = 8.567 Å, b = 8.633 Å, c = 21.583 Å, α = 91.56 °, β = 91.33 °, γ = 119.23 °
Na: neighbours 6 to 8 O at 2.16–3.05 Å
Zn: neighbours 4 to 6 O at 1.91–2.30 Å
Si: neighbours 4 O at 1.57–1.67 Å
Ge: neighbours 4 to 6 O at 1.72–2.13 Å
S: neighbours 4 O at 1.44–1.54 Å
O: neighbours 0 to 1 S at 1.44–1.54 Å, 0 to 1 Zn at 1.91–2.30 Å, 0 to 4 Na at 2.16–3.05 Å, 0 to 1 Si at 1.57–1.67 Å, 0 to 1 Ge at 1.72–2.13 Å
Volume 463.7 Å³ per formula unit, formation energy −90.24 eV per formula unit


Crystal structures (±3 kJ/mol per atom)

### Na10Si9Ge8S3O48
Space group P1 (No. 1), 234 atoms in the conventional cell
Cell: a = 8.505 Å, b = 14.719 Å, c = 21.293 Å, α = 89.82 °, β = 89.63 °, γ = 89.81 °
Na: neighbours 6 to 10 O at 2.19–3.05 Å
Si: neighbours 4 O at 1.59–1.66 Å
Ge: neighbours 5 to 6 O at 1.74–2.20 Å
S: neighbours 4 O at 1.44–1.49 Å
O: neighbours 0 to 1 S at 1.44–1.49 Å, 0 to 1 Ge at 1.74–2.20 Å, 0 to 3 Na at 2.19–3.05 Å, 0 to 1 Si at 1.59–1.66 Å
Volume 888.5 Å³ per formula unit, formation energy −17522 kJ/mol

### Na2SnSi2GeSO12
Space group P1 (No. 1), 114 atoms in the conventional cell
Cell: a = 8.585 Å, b = 8.632 Å, c = 21.795 Å, α = 88.99 °, β = 87.85 °, γ = 60.39 °
Na: neighbours 6 to 10 O at 2.22–3.02 Å
Si: neighbours 4 O at 1.59–1.68 Å
Sn: neighbours 6 O at 1.96–2.15 Å
Ge: neighbours 4 to 6 O at 1.71–2.14 Å
S: neighbours 4 O at 1.43–1.49 Å
O: neighbours 0 to 1 S at 1.43–1.49 Å, 0 to 1 Sn at 1.96–2.15 Å, 0 to 2 Na at 2.22–3.02 Å, 0 to 1 Si at 1.59–1.68 Å, 0 to 1 Ge at 1.71–2.14 Å
Volume 233.9 Å³ per formula unit, formation energy −4137 kJ/mol

### Na6Sn4Si7Ge4S5O48
Space group P1 (No. 1), 222 atoms in the conventional cell
Cell: a = 8.626 Å, b = 14.716 Å, c = 22.043 Å, α = 89.68 °, β = 88.66 °, γ = 89.58 °
Na: neighbours 6 to 9 O at 2.16–3.05 Å
Si: neighbours 4 O at 1.58–1.67 Å
Sn: neighbours 6 O at 1.90–2.88 Å
Ge: neighbours 4 to 6 O at 1.70–2.16 Å
S: neighbours 4 O at 1.42–1.57 Å
O: neighbours 0 to 1 Si at 1.58–1.67 Å, 0 to 1 Sn at 1.90–2.88 Å, 0 to 3 Na at 2.16–3.05 Å, 0 to 1 Ge at 1.70–2.16 Å, 0 to 1 S at 1.42–1.57 Å
Volume 932.5 Å³ per formula unit, formation energy −15502 kJ/mol

### Na2Sn4Si5Ge4S7O48
Space group P1 (No. 1), 210 atoms in the conventional cell
Cell: a = 8.333 Å, b = 14.467 Å, c = 22.059 Å, α = 87.23 °, β = 89.69 °, γ = 89.80 °
Na: neighbours 6 to 7 O at 2.25–3.03 Å
Si: neighbours 4 O at 1.58–1.66 Å
Sn: neighbours 6 O at 1.90–2.24 Å
Ge: neighbours 4 to 6 O at 1.70–2.23 Å
S: neighbours 4 O at 1.41–1.52 Å
O: neighbours 0 to 1 Si at 1.58–1.66 Å, 0 to 1 Sn at 1.90–2.24 Å, 0 to 1 S at 1.41–1.52 Å, 0 to 1 Ge at 1.70–2.23 Å, 0 to 1 Na at 2.25–3.03 Å
Volume 885.4 Å³ per formula unit, formation energy −13295 kJ/mol


Crystal structures (±5 kJ/mol per atom)

### Na14Mg4Si7Ge4S5O48
Space group P1 (No. 1), 246 atoms in the conventional cell
Cell: a = 8.741 Å, b = 15.230 Å, c = 21.511 Å, α = 88.16 °, β = 89.57 °, γ = 89.70 °
Na: neighbours 5 to 9 O at 2.17–3.04 Å
Mg: neighbours 4 to 6 O at 1.89–2.40 Å
Si: neighbours 4 O at 1.58–1.73 Å
Ge: neighbours 4 to 6 O at 1.71–2.19 Å
S: neighbours 4 O at 1.44–1.54 Å
O: neighbours 0 to 1 Si at 1.58–1.73 Å, 0 to 1 Mg at 1.89–2.40 Å, 0 to 4 Na at 2.17–3.04 Å, 0 to 1 S at 1.44–1.54 Å, 0 to 1 Ge at 1.71–2.19 Å
Volume 954.0 Å³ per formula unit, formation energy -18755 kJ/mol

### H11PN2SO8
Space group Pc (No. 7), 46 atoms in the conventional cell
Cell: a = 7.342 Å, b = 7.454 Å, c = 9.395 Å, β = 127.28 °
P ×2 at 0.1426 0.0699 0.7531; neighbours 4 O at 1.49–1.56 Å
H ×2 at 0.0291 0.7512 0.0279; neighbours 1 O at 1.02 Å
H ×2 at 0.2524 0.4905 0.2242; neighbours 1 N at 1.02 Å
H ×2 at 0.4974 0.4493 0.4261; neighbours 1 N at 1.03 Å
H ×2 at 0.3678 0.2857 0.2774; neighbours 1 N at 1.03 Å
H ×2 at 0.5100 0.9559 0.2582; neighbours 1 N at 1.03 Å
H ×2 at 0.4920 0.4561 0.2448; neighbours 1 N at 1.03 Å
H ×2 at 0.9013 0.8455 0.6117; neighbours 1 O at 1.01 Å
H ×2 at 0.1041 0.2821 0.8930; neighbours 1 O at 1.01 Å
H ×2 at 0.6664 0.7978 0.2474; neighbours 1 N at 1.02 Å
H ×2 at 0.5046 0.9370 0.0765; neighbours 1 N at 1.03 Å
H ×2 at 0.7342 0.0177 0.2692; neighbours 1 N at 1.02 Å
S ×2 at 0.8645 0.5754 0.7501; neighbours 4 O at 1.47 Å
N ×2 at 0.4022 0.4207 0.2917; neighbours 4 H at 1.02 Å
N ×2 at 0.6044 0.9262 0.2139; neighbours 4 H at 1.02 Å
O ×2 at 0.1624 0.7683 0.1594; neighbours 1 H at 1.02 Å, 1 P at 1.55 Å
O ×2 at 0.3413 0.0544 0.3350; neighbours 1 P at 1.49 Å
O ×2 at 0.0827 0.4870 0.8879; neighbours 1 S at 1.47 Å
O ×2 at 0.8688 0.6430 0.6045; neighbours 1 S at 1.48 Å
O ×2 at 0.1331 0.1485 0.9023; neighbours 1 H at 1.01 Å, 1 P at 1.56 Å
O ×2 at 0.9085 0.9813 0.6084; neighbours 1 H at 1.01 Å, 1 P at 1.55 Å
O ×2 at 0.6717 0.5508 0.1752; neighbours 1 S at 1.48 Å
O ×2 at 0.8314 0.2711 0.3331; neighbours 1 S at 1.48 Å
Volume 204.5 Å³ per formula unit, formation energy -2661 kJ/mol

### Ag2SiS3
Space group P2_1/c (No. 14), 24 atoms in the conventional cell
Cell: a = 6.593 Å, b = 6.610 Å, c = 13.040 Å, β = 117.92 °
Si ×4 at 0.8412 0.6548 0.4965; neighbours 4 S at 2.09–2.17 Å
Ag ×4 at 0.2345 0.0327 0.7487; neighbours 4 S at 2.55–2.67 Å
Ag ×4 at 0.4836 0.8903 0.6096; neighbours 4 S at 2.52–3.01 Å
S ×4 at 0.8835 0.8048 0.6459; neighbours 1 Si at 2.09 Å, 3 Ag at 2.52–2.59 Å
S ×4 at 0.8505 0.3300 0.5237; neighbours 2 Si at 2.17 Å, 1 Ag at 2.53 Å
S ×4 at 0.5539 0.7458 0.3440; neighbours 1 Si at 2.09 Å, 4 Ag at 2.52–3.01 Å
Volume 125.5 Å³ per formula unit, formation energy -279 kJ/mol

### CuInS2
Space group P3m1 (No. 156), 4 atoms in the conventional cell
Cell: a = 3.903 Å, c = 6.389 Å
In ×1 at 0.0000 0.0000 0.0281; neighbours 4 S at 2.37–2.52 Å
Cu ×1 at 0.6667 0.3333 0.4704; neighbours 4 S at 2.30–2.44 Å
S ×1 at 0.6667 0.3333 0.8517; neighbours 1 Cu at 2.44 Å, 3 In at 2.52 Å
S ×1 at 0.0000 0.0000 0.3997; neighbours 3 Cu at 2.30 Å, 1 In at 2.37 Å
Volume 84.3 Å³ per formula unit, formation energy -222 kJ/mol
Same arrangement of atoms: BeSiN2, CdMnS2, Li2IBr, Cd2TeSe

### VNi4P16
Space group C2/c (No. 15), 84 atoms in the conventional cell
Cell: a = 19.536 Å, b = 5.635 Å, c = 11.027 Å, β = 101.00 °
V ×4 at 0.5000 0.1085 0.7500; neighbours 8 P at 2.43–2.49 Å
Ni ×8 at 0.7506 0.5552 0.8711; neighbours 6 P at 2.21–2.36 Å
Ni ×8 at 0.6061 0.5953 0.5742; neighbours 6 P at 2.24–2.32 Å
P ×8 at 0.5043 0.2342 0.1084; neighbours 2 P at 2.24 Å, 1 Ni at 2.30 Å, 1 V at 2.49 Å
P ×8 at 0.8807 0.5012 0.1624; neighbours 3 P at 2.23–2.24 Å, 1 V at 2.43 Å
P ×8 at 0.8591 0.8693 0.2180; neighbours 2 P at 2.22 Å, 2 Ni at 2.22–2.27 Å
P ×8 at 0.5610 0.4481 0.8667; neighbours 2 P at 2.22–2.24 Å, 1 Ni at 2.30 Å, 1 V at 2.48 Å
P ×8 at 0.5613 0.2206 0.5825; neighbours 2 P at 2.23–2.25 Å, 1 Ni at 2.29 Å, 1 V at 2.47 Å
P ×8 at 0.6411 0.9650 0.5427; neighbours 2 Ni at 2.21–2.24 Å, 2 P at 2.23 Å
P ×8 at 0.7127 0.4356 0.5538; neighbours 1 P at 2.20 Å, 3 Ni at 2.28–2.36 Å
P ×8 at 0.7200 0.1637 0.8120; neighbours 2 P at 2.20–2.24 Å, 2 Ni at 2.28–2.35 Å
Volume 297.9 Å³ per formula unit, formation energy -722 kJ/mol

### Tb6Co2Ga
Space group Immm (No. 71), 36 atoms in the conventional cell
Cell: a = 9.213 Å, b = 9.494 Å, c = 9.896 Å
Tb ×8 at 0.5000 0.3036 0.2394; neighbours 2 Co at 2.73–3.22 Å, 2 Ga at 3.01–3.18 Å, 12 Tb at 3.43–4.74 Å
Tb ×8 at 0.1904 0.5000 0.6746; neighbours 3 Co at 2.72–2.89 Å, 1 Ga at 3.33 Å, 10 Tb at 3.43–3.67 Å
Tb ×8 at 0.7198 0.1822 0.5000; neighbours 3 Co at 2.90–2.98 Å, 2 Ga at 3.11–3.63 Å, 10 Tb at 3.46–4.05 Å
Ga ×2 at 0.0000 0.0000 0.5000; neighbours 8 Tb at 3.01–3.11 Å, 2 Co at 3.23 Å
Ga ×2 at 0.0000 0.0000 0.0000; neighbours 12 Tb at 3.18–3.63 Å
Co ×4 at 0.5000 0.1602 0.0000; neighbours 8 Tb at 2.73–2.98 Å, 1 Co at 3.04 Å, 1 Ga at 3.23 Å
Co ×4 at 0.0000 0.5000 0.8851; neighbours 1 Co at 2.27 Å, 8 Tb at 2.72–3.22 Å
Volume 216.4 Å³ per formula unit, formation energy -241 kJ/mol